Relaxed crystal structures (calculated, ±0.05 eV/atom)

Li9Cr4B8O24
Space group P1 (No. 1), 45 atoms in the conventional cell
Cell: a = 5.853 Å, b = 8.747 Å, c = 9.302 Å, α = 113.60 °, β = 90.07 °, γ = 90.24 °
Li ×1; neighbours 4 O at 1.82–2.07 Å
Li ×1; neighbours 4 O at 1.90–2.11 Å
Li ×1; neighbours 4 O at 1.89–2.07 Å
Li ×1; neighbours 4 O at 1.88–1.96 Å
Li ×1; neighbours 4 O at 1.85–1.93 Å
Li ×1; neighbours 4 O at 1.87–2.04 Å
Li ×1; neighbours 4 O at 1.82–1.92 Å
Li ×1; neighbours 4 O at 1.93–2.09 Å
Li ×1; neighbours 4 O at 1.93–2.25 Å
Cr ×1; neighbours 6 O at 1.75–1.99 Å
Cr ×1; neighbours 6 O at 1.92–2.03 Å
Cr ×1; neighbours 6 O at 1.80–1.99 Å
Cr ×1; neighbours 6 O at 1.75–2.04 Å
B ×1; neighbours 3 O at 1.33–1.41 Å
B ×1; neighbours 3 O at 1.34–1.43 Å
B ×1; neighbours 3 O at 1.34–1.39 Å
B ×1; neighbours 3 O at 1.37 Å
B ×1; neighbours 3 O at 1.36–1.41 Å
B ×1; neighbours 3 O at 1.34–1.40 Å
B ×1; neighbours 3 O at 1.32–1.42 Å
B ×1; neighbours 3 O at 1.36–1.38 Å
O ×1; neighbours 1 B at 1.38 Å, 2 Li at 1.90–1.92 Å, 1 Cr at 1.97 Å
O ×1; neighbours 1 B at 1.39 Å, 1 Cr at 1.92 Å, 2 Li at 1.93–2.07 Å
O ×1; neighbours 1 B at 1.43 Å, 1 Cr at 1.75 Å
O ×1; neighbours 1 B at 1.37 Å, 2 Li at 1.96–2.07 Å, 1 Cr at 1.99 Å
O ×1; neighbours 1 B at 1.38 Å, 1 Cr at 1.87 Å, 1 Li at 1.89 Å
O ×1; neighbours 1 B at 1.37 Å, 2 Li at 1.90–1.94 Å, 1 Cr at 1.97 Å
O ×1; neighbours 1 B at 1.39 Å, 2 Li at 1.85–1.95 Å, 1 Cr at 1.99 Å
O ×1; neighbours 1 B at 1.41 Å, 1 Cr at 1.75 Å
O ×1; neighbours 1 B at 1.39 Å, 2 Li at 1.94 Å, 1 Cr at 1.96 Å
O ×1; neighbours 1 B at 1.34 Å, 1 Li at 1.88 Å, 1 Cr at 1.98 Å
O ×1; neighbours 1 B at 1.38 Å, 2 Li at 1.92–1.95 Å, 1 Cr at 2.00 Å
O ×1; neighbours 1 B at 1.36 Å, 1 Li at 1.82 Å, 1 Cr at 1.93 Å
O ×1; neighbours 1 B at 1.37 Å, 2 Li at 1.89–1.96 Å, 1 Cr at 2.03 Å
O ×1; neighbours 1 B at 1.41 Å, 3 Li at 2.04–2.11 Å, 1 Cr at 2.04 Å
O ×1; neighbours 1 B at 1.34 Å, 2 Li at 1.90–2.09 Å, 1 Cr at 2.02 Å
O ×1; neighbours 1 B at 1.38 Å, 2 Li at 1.92–2.05 Å, 1 Cr at 1.99 Å
O ×1; neighbours 1 B at 1.36 Å, 1 Li at 1.82 Å, 1 Cr at 1.92 Å
O ×1; neighbours 1 B at 1.40 Å, 2 Li at 1.87–1.94 Å, 1 Cr at 1.95 Å
O ×1; neighbours 1 B at 1.36 Å, 2 Li at 1.93–2.25 Å, 1 Cr at 1.96 Å
O ×1; neighbours 1 B at 1.33 Å, 1 Li at 1.93 Å, 1 Cr at 1.95 Å
O ×1; neighbours 1 B at 1.32 Å, 1 Li at 1.88 Å, 1 Cr at 1.96 Å
O ×1; neighbours 1 B at 1.42 Å, 1 Cr at 1.80 Å, 1 Li at 2.00 Å
O ×1; neighbours 1 B at 1.34 Å, 1 Li at 1.93 Å, 1 Cr at 1.95 Å
O ×1; neighbours 1 B at 1.36 Å, 1 Li at 1.87 Å, 1 Cr at 1.88 Å
Volume 436.4 Å³ per formula unit, formation energy -2.419 eV/atom

Rb2LiPr2W4O16
Space group P1 (No. 1), 25 atoms in the conventional cell
Cell: a = 7.432 Å, b = 7.611 Å, c = 7.627 Å, α = 92.33 °, β = 116.05 °, γ = 116.11 °
Rb ×1; neighbours 13 O at 2.92–3.70 Å
Rb ×1; neighbours 12 O at 2.73–3.70 Å
Li ×1; neighbours 5 O at 1.90–2.44 Å
Pr ×1; neighbours 8 O at 2.32–2.79 Å
Pr ×1; neighbours 8 O at 2.30–2.69 Å
W ×1; neighbours 6 O at 1.78–2.22 Å
W ×1; neighbours 6 O at 1.83–2.13 Å
W ×1; neighbours 6 O at 1.83–2.14 Å
W ×1; neighbours 6 O at 1.80–2.17 Å
O ×1; neighbours 2 W at 1.80–2.17 Å, 2 Rb at 2.97 Å
O ×1; neighbours 2 W at 1.94–1.96 Å, 2 Rb at 2.73–3.06 Å
O ×1; neighbours 2 W at 1.95–2.02 Å, 1 Li at 2.02 Å, 2 Rb at 2.98–3.30 Å
O ×1; neighbours 2 W at 1.80–2.22 Å, 2 Rb at 2.81–2.92 Å
O ×1; neighbours 1 W at 1.83 Å, 1 Li at 2.44 Å, 2 Pr at 2.54–2.79 Å, 2 Rb at 3.08–3.53 Å
O ×1; neighbours 1 W at 1.84 Å, 2 Pr at 2.46–2.69 Å, 1 Rb at 3.06 Å
O ×1; neighbours 1 W at 1.84 Å, 2 Pr at 2.48–2.66 Å, 1 Rb at 3.02 Å
O ×1; neighbours 1 W at 1.84 Å, 2 Pr at 2.49–2.63 Å, 2 Rb at 3.18–3.69 Å
O ×1; neighbours 2 W at 1.97–2.12 Å, 1 Pr at 2.37 Å, 1 Rb at 2.84 Å
O ×1; neighbours 2 W at 1.94–2.13 Å, 1 Pr at 2.31 Å, 1 Rb at 3.02 Å
O ×1; neighbours 2 W at 1.94–2.14 Å, 1 Pr at 2.39 Å, 1 Rb at 2.78 Å
O ×1; neighbours 2 W at 1.96–2.09 Å, 1 Pr at 2.30 Å, 1 Rb at 2.98 Å
O ×1; neighbours 1 W at 1.78 Å, 1 Pr at 2.41 Å, 2 Rb at 3.08–3.52 Å
O ×1; neighbours 1 W at 1.83 Å, 1 Li at 2.00 Å, 1 Pr at 2.38 Å, 1 Rb at 3.05 Å
O ×1; neighbours 1 W at 1.85 Å, 1 Li at 2.05 Å, 1 Pr at 2.32 Å, 2 Rb at 3.12–3.70 Å
O ×1; neighbours 1 W at 1.81 Å, 1 Li at 1.90 Å, 1 Pr at 2.45 Å, 2 Rb at 3.06–3.70 Å
Volume 333.1 Å³ per formula unit, formation energy -2.610 eV/atom

Zn3B7BrO13
Space group Pca2_1 (No. 29), 96 atoms in the conventional cell
Cell: a = 8.769 Å, b = 9.562 Å, c = 15.510 Å
Zn ×4; neighbours 3 O at 1.85–1.90 Å
Zn ×4; neighbours 2 O at 1.92–2.18 Å
Zn ×4; neighbours 4 O at 1.88–2.22 Å, 1 Br at 2.49 Å
B ×4; neighbours 3 O at 1.35–1.38 Å
B ×4; neighbours 2 O at 1.37 Å, 1 B at 1.73 Å
B ×4; neighbours 3 O at 1.36 Å
B ×4; neighbours 3 O at 1.33–1.43 Å
B ×4; neighbours 1 O at 1.33 Å, 1 Br at 2.09 Å
B ×4; neighbours 3 O at 1.31–1.42 Å
B ×4; neighbours 2 O at 1.37 Å, 1 B at 1.73 Å
Br ×4; neighbours 1 B at 2.09 Å, 1 Zn at 2.49 Å
O ×4; neighbours 1 O at 1.21 Å
O ×4; neighbours 2 B at 1.33–1.38 Å
O ×4; neighbours 1 O at 1.21 Å
O ×4; neighbours 2 B at 1.37–1.42 Å
O ×4; neighbours 2 B at 1.35–1.37 Å
O ×4; neighbours 2 B at 1.37 Å
O ×4; neighbours 1 B at 1.37 Å, 2 Zn at 1.88–2.18 Å
O ×4; neighbours 2 B at 1.36 Å
O ×4; neighbours 1 B at 1.37 Å, 2 Zn at 1.87–2.22 Å
O ×4; neighbours 2 B at 1.40–1.43 Å, 1 Zn at 2.12 Å
O ×4; neighbours 1 B at 1.33 Å, 1 Zn at 1.92 Å
O ×4; neighbours 1 B at 1.31 Å, 1 Zn at 1.85 Å
O ×4; neighbours 1 B at 1.38 Å, 2 Zn at 1.90–2.03 Å
Volume 325.1 Å³ per formula unit, formation energy -1.800 eV/atom

BaTaF7
Space group P2_1/c (No. 14), 36 atoms in the conventional cell
Cell: a = 5.509 Å, b = 9.799 Å, c = 10.048 Å, β = 92.03 °
Ba ×4; neighbours 12 F at 2.43–3.26 Å
Ta ×4; neighbours 6 F at 1.88–1.92 Å
F ×4; neighbours 1 Ta at 1.88 Å, 1 Ba at 3.21 Å
F ×4; neighbours 1 Ta at 1.88 Å, 1 Ba at 2.90 Å
F ×4; neighbours 1 Ta at 1.91 Å, 2 Ba at 2.87–3.04 Å
F ×4; neighbours 1 Ta at 1.91 Å, 2 Ba at 2.82–2.93 Å
F ×4; neighbours 1 Ta at 1.91 Å, 2 Ba at 2.82–3.26 Å
F ×4; neighbours 1 Ta at 1.92 Å, 2 Ba at 3.02–3.12 Å
F ×4; neighbours 2 Ba at 2.43 Å
Volume 135.5 Å³ per formula unit, formation energy -3.627 eV/atom

K3YBr6
Space group Fm-3m (No. 225), 40 atoms in the conventional cell
Cell: a = 11.561 Å
K ×8; neighbours 12 Br at 4.09 Å
K ×4; neighbours 6 Br at 3.03 Å
Y ×4; neighbours 6 Br at 2.75 Å
Br ×24; neighbours 1 Y at 2.75 Å, 5 K at 3.03–4.09 Å
Volume 386.3 Å³ per formula unit, formation energy -1.997 eV/atom
Same arrangement of atoms: Cs3LaCl6, Cs3AsBr6, K3GaCl6, Rb3EuCl6

YbPtIn2
Space group Cmcm (No. 63), 16 atoms in the conventional cell
Cell: a = 4.343 Å, b = 10.382 Å, c = 7.721 Å
Yb ×4; neighbours 3 Pt at 2.97–3.11 Å, 10 In at 3.27–3.44 Å, 4 Yb at 4.11–4.34 Å
In ×8; neighbours 3 Pt at 2.75–2.77 Å, 4 In at 3.06–3.22 Å, 5 Yb at 3.27–3.44 Å
Pt ×4; neighbours 6 In at 2.75–2.77 Å, 3 Yb at 2.97–3.11 Å
Volume 87.0 Å³ per formula unit, formation energy -0.783 eV/atom

CoH5SeClO5
Space group Pnma (No. 62), 104 atoms in the conventional cell
Cell: a = 9.304 Å, b = 17.197 Å, c = 7.216 Å
Co ×4; neighbours 4 O at 2.03–2.05 Å, 2 Cl at 2.57 Å
Co ×4; neighbours 4 O at 2.05–2.13 Å, 2 Cl at 2.48 Å
H ×8; neighbours 1 O at 1.00 Å
H ×8; neighbours 1 O at 0.97 Å
H ×8; neighbours 1 O at 0.97 Å
H ×8; neighbours 1 O at 0.97 Å
H ×8; neighbours 1 O at 0.98 Å
Se ×8; neighbours 3 O at 1.68–1.75 Å
Cl ×8; neighbours 2 Co at 2.48–2.57 Å
O ×8; neighbours 1 Se at 1.68 Å, 1 Co at 2.03 Å
O ×4; neighbours 2 H at 0.97 Å, 1 Co at 2.05 Å
O ×8; neighbours 1 H at 1.00 Å, 1 Se at 1.75 Å
O ×8; neighbours 2 H at 0.97 Å, 1 Co at 2.07 Å
O ×8; neighbours 1 Se at 1.68 Å, 1 Co at 2.05 Å
O ×4; neighbours 2 H at 0.97 Å, 1 Co at 2.13 Å
Volume 144.3 Å³ per formula unit, formation energy -1.101 eV/atom

TiNiGe
Space group Pnma (No. 62), 12 atoms in the conventional cell
Cell: a = 6.242 Å, b = 3.730 Å, c = 7.120 Å
Ti ×4; neighbours 5 Ge at 2.61–2.68 Å, 6 Ni at 2.76–2.97 Å, 6 Ti at 3.25–3.73 Å
Ni ×4; neighbours 4 Ge at 2.36–2.41 Å, 2 Ni at 2.69 Å, 6 Ti at 2.76–2.97 Å
Ge ×4; neighbours 4 Ni at 2.36–2.41 Å, 5 Ti at 2.61–2.68 Å
Volume 41.4 Å³ per formula unit, formation energy -0.730 eV/atom